## Relaxed crystal structures (computed, ±0.05 eV per atom)

Pd3Ga7
Space group Im-3m (No. 229), 40 atoms in the conventional cell
Cell: a = 8.722 Å
Ga ×12; neighbours 4 Pd at 2.57 Å
Ga ×16; neighbours 3 Pd at 2.56 Å, 4 Ga at 2.59–2.86 Å
Pd ×12; neighbours 8 Ga at 2.56 Å, 1 Pd at 2.73 Å
Volume 165.9 Å³ per formula unit, formation energy -4.91 eV per formula unit
Same arrangement of atoms: Pt3Ga7, Mo3Sb7

---

Fe10O9F11
Space group P1 (No. 1), 30 atoms in the conventional cell
Cell: a = 4.626 Å, b = 4.635 Å, c = 15.190 Å, α = 90.03 °, β = 90.06 °, γ = 91.65 °
Fe ×1; neighbours 2 O at 1.91–1.95 Å, 4 F at 2.06 Å
Fe ×1; neighbours 2 O at 1.85–1.87 Å, 4 F at 2.01–2.08 Å
Fe ×1; neighbours 3 O at 1.86–1.92 Å, 3 F at 2.08–2.15 Å
Fe ×1; neighbours 3 O at 1.87–1.91 Å, 3 F at 2.06–2.16 Å
Fe ×1; neighbours 2 O at 1.86 Å, 4 F at 2.01–2.06 Å
Fe ×1; neighbours 3 O at 1.90–1.95 Å, 3 F at 2.03–2.16 Å
Fe ×1; neighbours 3 O at 1.89–1.92 Å, 3 F at 2.05–2.13 Å
Fe ×1; neighbours 3 O at 1.89–1.93 Å, 3 F at 2.04–2.14 Å
Fe ×1; neighbours 3 O at 1.89 Å, 3 F at 2.10–2.13 Å
Fe ×1; neighbours 3 O at 1.91–1.94 Å, 3 F at 2.03–2.17 Å
O ×1; neighbours 3 Fe at 1.87–1.92 Å
O ×1; neighbours 3 Fe at 1.89 Å
O ×1; neighbours 3 Fe at 1.86–1.91 Å
O ×1; neighbours 3 Fe at 1.90–1.95 Å
O ×1; neighbours 3 Fe at 1.85–1.94 Å
O ×1; neighbours 3 Fe at 1.87–1.92 Å
O ×1; neighbours 3 Fe at 1.86–1.94 Å
O ×1; neighbours 3 Fe at 1.91–1.95 Å
O ×1; neighbours 3 Fe at 1.86–1.92 Å
F ×1; neighbours 3 Fe at 2.01–2.06 Å
F ×1; neighbours 3 Fe at 2.01–2.06 Å
F ×1; neighbours 3 Fe at 2.06–2.08 Å
F ×1; neighbours 3 Fe at 2.04–2.16 Å
F ×1; neighbours 3 Fe at 2.05–2.11 Å
F ×1; neighbours 3 Fe at 2.05–2.17 Å
F ×1; neighbours 3 Fe at 2.03–2.06 Å
F ×1; neighbours 3 Fe at 2.10–2.13 Å
F ×1; neighbours 3 Fe at 2.01–2.15 Å
F ×1; neighbours 3 Fe at 2.03–2.06 Å
F ×1; neighbours 3 Fe at 2.01–2.16 Å
Volume 325.5 Å³ per formula unit, formation energy -63.54 eV per formula unit

---

RhB
Space group P6_3/mmc (No. 194), 4 atoms in the conventional cell
Cell: a = 2.937 Å, c = 5.532 Å
B ×2; neighbours 6 Rh at 2.19 Å
Rh ×2; neighbours 6 B at 2.19 Å, 8 Rh at 2.77–2.94 Å
Volume 20.7 Å³ per formula unit, formation energy -0.31 eV per formula unit

---

LiMoPO5
Space group P-1 (No. 2), 32 atoms in the conventional cell
Cell: a = 7.020 Å, b = 7.231 Å, c = 7.905 Å, α = 90.07 °, β = 92.22 °, γ = 116.54 °
Li ×2; neighbours 5 O at 2.04–2.20 Å
Li ×2; neighbours 5 O at 1.96–2.33 Å
Mo ×2; neighbours 6 O at 1.84–2.09 Å
Mo ×2; neighbours 6 O at 1.95–2.13 Å
P ×2; neighbours 4 O at 1.52–1.54 Å
P ×2; neighbours 4 O at 1.52–1.55 Å
O ×2; neighbours 1 P at 1.54 Å, 1 Li at 2.07 Å, 1 Mo at 2.08 Å
O ×2; neighbours 1 P at 1.54 Å, 1 Li at 2.04 Å, 1 Mo at 2.07 Å
O ×2; neighbours 2 Mo at 1.84–1.95 Å, 1 Li at 2.07 Å
O ×2; neighbours 1 P at 1.54 Å, 1 Mo at 2.09 Å, 1 Li at 2.10 Å
O ×2; neighbours 1 P at 1.53 Å, 1 Mo at 2.01 Å
O ×2; neighbours 1 P at 1.52 Å, 1 Mo at 2.06 Å, 1 Li at 2.16 Å
O ×2; neighbours 1 P at 1.52 Å, 1 Mo at 2.05 Å, 1 Li at 2.33 Å
O ×2; neighbours 2 Mo at 1.86–1.98 Å, 1 Li at 1.96 Å
O ×2; neighbours 1 P at 1.55 Å, 2 Li at 2.10–2.20 Å, 1 Mo at 2.13 Å
O ×2; neighbours 1 P at 1.54 Å, 1 Li at 2.02 Å, 1 Mo at 2.07 Å
Volume 89.6 Å³ per formula unit, formation energy -18.60 eV per formula unit